Lowest-energy products of mixtures of solids, 0 K (computed)

2 YbCl3 + 3 Ca = 2 Yb + 3 CaCl2   -545 ± 20 kJ/mol
5 RuF4 + 4 Nb = 5 Ru + 4 NbF5   -3349 ± 60 kJ/mol

* * *

YbCl3 + CaCl2: no products of lower energy found
4 TlCl + Pa = 4 Tl + PaCl4   -2.70 ± 0.18 eV
EuSe + NiSe: no products of lower energy found

* * *

YbCl3 + CaCl2: no products of lower energy found
EuBr2 + WBr4: no products of lower energy found
YBr3 + LuBr3: no products of lower energy found
Sb2O3 + 2 Np2O5 ⟶ 4 NpO2 + Sb2O5   -2.18 ± 0.3 eV
LuN + Er: no products of lower energy found
7 Np2O5 + 14 Ta ⟶ 14 NpO2 + Ta2O5 + 2 Ta6O   -26.90 ± 0.8 eV

* * *

Yb3Cr polymorphs (±3 kJ/mol)

a) Fm-3m, 120.0 Å³ per formula unit, relative energy 0.0 kJ/mol
   Yb: 10 Yb at 3.39–3.92 Å, 4 Cr at 3.39 Å
   Yb: 8 Yb at 3.39 Å, 6 Cr at 3.92 Å
   Cr: 14 Yb at 3.39–3.92 Å

b) Pm-3m, 123.1 Å³ per formula unit, relative energy 0.9 kJ/mol
   Yb: 8 Yb at 3.52 Å, 4 Cr at 3.52 Å
   Cr: 12 Yb at 3.52 Å